Relaxed crystal structures (computed, ±0.7 kcal/mol per atom)

### Mg6AlCrO8
Space group Amm2 (No. 38), 32 atoms in the conventional cell
Cell: a = 8.575 Å, b = 5.974 Å, c = 5.955 Å
Mg ×2 at 0.0000 0.0000 0.0003; neighbours 6 O at 2.11–2.31 Å
Mg ×2 at 0.0000 0.0000 0.5005; neighbours 6 O at 1.99–2.11 Å
Mg ×8 at 0.7510 0.7505 0.2500; neighbours 6 O at 2.11–2.16 Å
Al ×2 at 0.5000 0.0000 0.9789; neighbours 6 O at 1.90–2.32 Å
Cr ×2 at 0.5000 0.0000 0.4914; neighbours 6 O at 2.11–2.30 Å
O ×4 at 0.7307 0.0000 0.0019; neighbours 1 Al at 1.98 Å, 5 Mg at 2.11–2.31 Å
O ×4 at 0.7679 0.0000 0.5009; neighbours 5 Mg at 1.99–2.12 Å, 1 Cr at 2.30 Å
O ×4 at 0.5000 0.2323 0.7613; neighbours 2 Al at 1.90–2.32 Å, 2 Cr at 2.11–2.12 Å, 2 Mg at 2.16 Å
O ×4 at 0.0000 0.7503 0.2504; neighbours 6 Mg at 2.11–2.13 Å
Volume 152.5 Å³ per formula unit, formation energy -1005 kcal/mol

---

### MgAl4Cr2O10
Space group P1 (No. 1), 17 atoms in the conventional cell
Cell: a = 4.886 Å, b = 5.384 Å, c = 7.180 Å, α = 109.90 °, β = 90.68 °, γ = 116.52 °
Mg ×1 at 0.8107 0.5928 0.0741; neighbours 6 O at 1.96–2.04 Å
Al ×1 at 0.6270 0.2402 0.6858; neighbours 6 O at 1.81–2.10 Å
Al ×1 at 0.3752 0.7342 0.7753; neighbours 6 O at 1.80–2.10 Å
Al ×1 at 0.6160 0.1984 0.2171; neighbours 6 O at 1.82–2.07 Å
Al ×1 at 0.3699 0.7193 0.3117; neighbours 5 O at 1.79–2.06 Å
Cr ×1 at 0.0074 0.9905 0.4984; neighbours 6 O at 1.93–2.10 Å
Cr ×1 at 0.0226 0.0310 0.9718; neighbours 6 O at 1.92–2.27 Å
O ×1 at 0.3622 0.3769 0.6494; neighbours 2 Al at 1.80 Å, 1 Cr at 1.93 Å
O ×1 at 0.4545 0.1732 0.9403; neighbours 1 Cr at 1.94 Å, 1 Mg at 2.01 Å, 3 Al at 2.07–2.10 Å
O ×1 at 0.7260 0.1302 0.4309; neighbours 3 Al at 1.82–1.97 Å, 1 Cr at 1.96 Å
O ×1 at 0.9734 0.6113 0.8279; neighbours 2 Al at 1.86 Å, 1 Mg at 1.96 Å, 1 Cr at 2.04 Å
O ×1 at 0.0220 0.3881 0.1590; neighbours 2 Al at 1.79–1.91 Å, 1 Cr at 1.94 Å, 1 Mg at 2.03 Å
O ×1 at 0.8043 0.0042 0.7360; neighbours 2 Cr at 1.92–1.98 Å, 2 Al at 1.94–2.04 Å
O ×1 at 0.2696 0.8258 0.5580; neighbours 3 Al at 1.81–1.99 Å, 1 Cr at 1.97 Å
O ×1 at 0.5977 0.8275 0.0355; neighbours 2 Al at 1.94 Å, 1 Cr at 2.01 Å, 1 Mg at 2.04 Å
O ×1 at 0.6424 0.5818 0.3222; neighbours 2 Al at 1.80–1.88 Å, 1 Mg at 1.98 Å, 1 Cr at 2.04 Å
O ×1 at 0.2003 0.9689 0.2376; neighbours 2 Al at 1.89–2.06 Å, 1 Mg at 2.00 Å, 2 Cr at 2.10–2.27 Å
Volume 155.8 Å³ per formula unit, formation energy -1176 kcal/mol

Crystal structures of Al2CrO5 (±5 kJ/mol)

A) C2/c, 71.8 Å³ per formula unit, relative energy 0.0 kJ/mol
   Al: 6 O at 1.81–2.02 Å
   Cr: 6 O at 1.84–1.96 Å
   O: 2 Al at 1.81–1.84 Å, 1 Cr at 1.84 Å
   O: 3 Al at 1.88–2.02 Å, 1 Cr at 1.96 Å
   O: 2 Cr at 1.94 Å, 2 Al at 2.01 Å

B) Cmcm, 78.0 Å³ per formula unit, relative energy 11.7 kJ/mol
   Al: 6 O at 1.83–2.02 Å
   Cr: 6 O at 1.78–2.07 Å
   O: 2 Cr at 1.92 Å, 2 Al at 2.02 Å
   O: 1 Cr at 1.78 Å, 2 Al at 1.83–1.88 Å
   O: 3 Al at 1.83–2.02 Å, 1 Cr at 2.07 Å

Relaxed crystal structures (±0.03 eV per atom)

AlCrO3
Space group Amm2 (No. 38), 10 atoms in the conventional cell
Cell: a = 3.039 Å, b = 3.811 Å, c = 9.153 Å
Al ×2 at 0.0000 0.0000 0.6257
Cr ×2 at 0.5000 0.5000 0.4510
O ×2 at 0.5000 0.0000 0.5140
O ×2 at 0.0000 0.5000 0.3154
O ×2 at 0.0000 0.5000 0.5937
Volume 53.0 Å³ per formula unit, formation energy -14.06 eV per formula unit

---

AlCr2O4
Space group P1 (No. 1), 14 atoms in the conventional cell
Cell: a = 5.112 Å, b = 5.361 Å, c = 6.142 Å, α = 112.92 °, β = 111.66 °, γ = 95.92 °
Al ×1 at 0.8167 0.0707 0.1385
Al ×1 at 0.1811 0.9268 0.8564
Cr ×1 at 0.0152 0.4988 0.9991
Cr ×1 at 0.4874 0.5018 0.0041
Cr ×1 at 0.4938 0.0113 0.4989
Cr ×1 at 0.5045 0.4901 0.5016
O ×1 at 0.5233 0.2518 0.1646
O ×1 at 0.1371 0.9112 0.1703
O ×1 at 0.4812 0.7433 0.8359
O ×1 at 0.8566 0.0909 0.8273
O ×1 at 0.9172 0.5659 0.7051
O ×1 at 0.2947 0.1261 0.6955
O ×1 at 0.6984 0.8748 0.3087
O ×1 at 0.0927 0.4365 0.2940
Volume 69.0 Å³ per formula unit, formation energy -15.21 eV per formula unit

Crystal structures of MgAlCrO4 (±5 kJ/mol)

A) P1, 71.2 Å³ per formula unit, relative energy 68.1 kJ/mol
   Mg: 4 O at 1.89–2.03 Å
   Al: 6 O at 1.87–1.99 Å
   Cr: 5 O at 1.89–2.04 Å
   O: 1 Al at 1.91 Å, 2 Cr at 1.95–2.04 Å, 1 Mg at 2.02 Å
   O: 2 Mg at 1.89 Å, 2 Al at 1.98 Å
   O: 1 Al at 1.92 Å, 2 Cr at 1.96–2.02 Å, 1 Mg at 2.03 Å
   O: 2 Al at 1.87 Å, 1 Cr at 1.89 Å

B) Amm2, 71.5 Å³ per formula unit, relative energy 0.0 kJ/mol
   Mg: 4 O at 1.88–2.00 Å
   Al: 5 O at 1.75–1.94 Å
   Cr: 6 O at 1.97–2.00 Å
   O: 1 Al at 1.75 Å, 2 Cr at 1.97 Å
   O: 2 Al at 1.94 Å, 1 Cr at 2.00 Å, 1 Mg at 2.00 Å
   O: 2 Mg at 1.88 Å, 2 Cr at 2.00 Å

Crystal structures of AlCrN2 (±7 meV/atom)

1) Pna2_1, 43.3 Å³ per formula unit, energy above the lowest 0 meV/atom; a = 5.424 Å, b = 6.617 Å, c = 4.821 Å
   Al (0.580, 0.875, 0.997): 4 N at 1.87–1.89 Å
   Cr (0.574, 0.373, 0.986): 4 N at 1.96–1.99 Å
   N (0.576, 0.886, 0.390): 2 Al at 1.87–1.89 Å, 2 Cr at 1.96 Å
   N (0.585, 0.363, 0.397): 2 Al at 1.88 Å, 2 Cr at 1.98 Å

2) I-42d, 43.4 Å³ per formula unit, energy above the lowest 3 meV/atom; a = 4.452 Å, c = 8.755 Å
   Al (0.000, 0.500, 0.750): 4 N at 1.88 Å
   Cr (0.500, 0.000, 0.750): 4 N at 1.95 Å
   N (0.750, 0.263, 0.875): 2 Al at 1.88 Å, 2 Cr at 1.95 Å

3) Pbca, 43.0 Å³ per formula unit, energy above the lowest 49 meV/atom; a = 5.120 Å, b = 10.405 Å, c = 12.904 Å
   Al (0.195, 0.043, 0.191): 4 N at 1.82–1.90 Å
   Al (0.357, 0.286, 0.066): 4 N at 1.85–1.97 Å
   Cr (0.212, 0.971, 0.443): 4 N at 1.93–2.00 Å, 1 Cr at 2.48 Å
   Cr (0.420, 0.321, 0.303): 6 N at 1.98–2.37 Å, 1 Cr at 2.48 Å
   N (0.132, 0.464, 0.301): 2 Al at 1.86 Å, 3 Cr at 2.00–2.29 Å
   N (0.223, 0.288, 0.445): 2 Al at 1.87 Å, 2 Cr at 1.93–2.11 Å
   N (0.163, 0.448, 0.079): 2 Al at 1.90–1.97 Å, 3 Cr at 1.95–2.37 Å
   N (0.243, 0.217, 0.190): 2 Al at 1.82–1.85 Å, 2 Cr at 1.98–2.03 Å

Crystal structures of LiAlCrO4 (±5 kJ/mol)

A) P2_1/c, 64.9 Å³ per formula unit, energy above the lowest 0.0 kJ/mol; a = 2.846 Å, b = 9.835 Å, c = 9.280 Å, β = 91.0 °
   Li (0.262, 0.637, 0.597): 4 O at 1.90–2.18 Å
   Al (0.247, 0.127, 0.499): 6 O at 1.86–1.95 Å
   Cr (0.714, 0.355, 0.721): 6 O at 1.76–2.03 Å
   O (0.255, 0.965, 0.604): 3 Al at 1.87–1.95 Å, 1 Cr at 1.94 Å
   O (0.255, 0.448, 0.639): 2 Cr at 1.76–1.96 Å, 1 Li at 1.90 Å
   O (0.751, 0.220, 0.582): 2 Al at 1.86 Å, 1 Cr at 1.86 Å, 1 Li at 2.18 Å
   O (0.767, 0.759, 0.667): 1 Al at 1.90 Å, 2 Cr at 1.97–2.03 Å, 2 Li at 1.97 Å

B) P2_12_12_1, 64.9 Å³ per formula unit, energy above the lowest 0.0 kJ/mol; a = 2.846 Å, b = 9.279 Å, c = 9.834 Å
   Li (0.982, 0.847, 0.137): 4 O at 1.89–2.18 Å
   Al (0.988, 0.749, 0.627): 6 O at 1.86–1.94 Å
   Cr (0.468, 0.471, 0.645): 6 O at 1.76–2.02 Å
   O (0.989, 0.854, 0.465): 3 Al at 1.87–1.94 Å, 1 Cr at 1.95 Å
   O (0.986, 0.889, 0.948): 2 Cr at 1.76–1.96 Å, 1 Li at 1.89 Å
   O (0.487, 0.832, 0.720): 2 Al at 1.86 Å, 1 Cr at 1.86 Å, 1 Li at 2.18 Å
   O (0.480, 0.917, 0.259): 1 Al at 1.90 Å, 2 Li at 1.97 Å, 2 Cr at 1.97–2.02 Å

Crystal structures of CrFe2Al (±7 meV/atom)

A) P4/mmm, 45.9 Å³ per formula unit, energy above the lowest 15 meV/atom; a = 2.825 Å, c = 5.753 Å
   Al (0.500, 0.500, 0.500): 8 Fe at 2.49 Å, 4 Al at 2.82 Å, 2 Cr at 2.88 Å
   Cr (0.500, 0.500, 0.000): 8 Fe at 2.44 Å, 4 Cr at 2.82 Å, 2 Al at 2.88 Å
   Fe (0.000, 0.000, 0.242): 4 Cr at 2.44 Å, 4 Al at 2.49 Å, 6 Fe at 2.79–2.96 Å

B) Fm-3m, 46.0 Å³ per formula unit, energy above the lowest 0 meV/atom; a = 5.689 Å
   Al (0.500, 0.000, 0.500): 8 Fe at 2.46 Å, 6 Cr at 2.84 Å
   Cr (0.000, 0.000, 0.500): 8 Fe at 2.46 Å, 6 Al at 2.84 Å
   Fe (0.750, 0.250, 0.750): 4 Cr at 2.46 Å, 4 Al at 2.46 Å, 6 Fe at 2.84 Å

C) Cmm2, 49.1 Å³ per formula unit, energy above the lowest 111 meV/atom; a = 2.999 Å, b = 4.086 Å, c = 8.012 Å
   Al (0.000, 0.000, 0.746): 4 Fe at 2.50–2.86 Å, 6 Al at 2.53–3.00 Å, 4 Cr at 2.56–2.91 Å
   Cr (0.500, 0.000, 0.005): 4 Fe at 2.48–2.84 Å, 6 Cr at 2.53–3.00 Å, 4 Al at 2.56–2.91 Å
   Fe (0.000, 0.500, 0.496): 10 Fe at 2.46–3.00 Å, 4 Al at 2.50–2.86 Å
   Fe (0.000, 0.000, 0.252): 10 Fe at 2.46–3.00 Å, 4 Cr at 2.48–2.84 Å

Crystal structures of Al2Cr2O7

1) P1, 109.3 Å³ per formula unit, relative energy 0 meV/atom; a = 6.276 Å, b = 6.297 Å, c = 6.313 Å, α = 71.9 °, β = 71.7 °, γ = 71.6 °
   Al: 4 to 6 O at 1.74–2.06 Å
   Cr: 4 to 6 O at 1.72–2.13 Å
   O: 0 to 3 Al at 1.74–2.06 Å, 0 to 3 Cr at 1.72–2.13 Å

2) P1, 113.9 Å³ per formula unit, relative energy 16 meV/atom; a = 6.174 Å, b = 6.400 Å, c = 6.495 Å, α = 73.5 °, β = 74.5 °, γ = 70.5 °
   Al: 4 to 6 O at 1.73–2.25 Å
   Cr: 4 to 6 O at 1.63–2.13 Å
   O: 0 to 3 Al at 1.73–2.25 Å, 0 to 4 Cr at 1.63–2.13 Å